Fe3H6P2O11 polymorphs (computed, machine-learned potential, ±14 kJ/mol)

a) P1, 209.2 Å³ per formula unit, relative energy 1039.9 kJ/mol
   Fe: 5 to 6 O at 1.79–2.56 Å
   P: 1 H at 1.41 Å, 4 O at 1.55–1.72 Å
   H: 0 to 1 P at 1.41 Å, 0 to 1 O at 0.97–1.03 Å
   O: 0 to 1 H at 0.97–1.03 Å, 0 to 2 P at 1.55–1.72 Å, 0 to 2 Fe at 1.79–2.56 Å
b) Pbcn, 200.4 Å³ per formula unit, relative energy 0.0 kJ/mol
   Fe: 6 O at 2.01–2.36 Å
   P: 4 O at 1.53 Å
   H: 1 O at 0.97–1.00 Å
   O: 0 to 1 P at 1.53 Å, 1 to 2 Fe at 2.01–2.36 Å, 0 to 2 H at 0.97–1.00 Å


Fe3Ni polymorphs (±0.6 kcal/mol)

A) Cmmm, 45.7 Å³ per formula unit, relative energy 0.0 kcal/mol
   Fe: 4 Ni at 2.44–2.79 Å, 10 Fe at 2.46–2.91 Å
   Fe: 14 Fe at 2.46–2.91 Å
   Ni: 8 Fe at 2.44–2.79 Å, 6 Ni at 2.46–2.91 Å
B) Pm-3m, 46.2 Å³ per formula unit, relative energy 4.1 kcal/mol
   Fe: 4 Ni at 2.54 Å, 8 Fe at 2.54 Å
   Ni: 12 Fe at 2.54 Å
C) Fm-3m, 46.2 Å³ per formula unit, relative energy 1.5 kcal/mol
   Fe: 10 Fe at 2.47–2.85 Å, 4 Ni at 2.47 Å
   Fe: 8 Fe at 2.47 Å, 6 Ni at 2.85 Å
   Ni: 14 Fe at 2.47–2.85 Å
D) I4/mmm, 46.3 Å³ per formula unit, relative energy 4.0 kcal/mol
   Fe: 4 Ni at 2.48 Å, 12 Fe at 2.57–3.51 Å
   Fe: 12 Fe at 2.48–3.51 Å, 4 Ni at 2.57 Å
   Ni: 12 Fe at 2.48–2.57 Å